# Median bond lengths in relaxed crystals (calculated)

bond,neighbours,"average length, median (Å)","average length, middle 80% (Å)",crystals,example
Pr(III)–Se,6,2.95,2.90–2.98,7,MgPr2Se4
Pr(III)–Se,8,3.08,3.04–3.15,8,Pr9Ga5Se21

---

bond,neighbours,"average length, median (Å)","average length, middle 80% (Å)",crystals,example
Sr–O,4,2.43,2.40–2.51,17,Sr2YSn2O7
Sr–O,5,2.52,2.44–2.59,20,LiSr2H8O6
Sr–O,6,2.47,2.27–2.58,281,BaSrEuSeO6
Sr–O,7,2.57,2.52–2.65,150,LiSr2InB4O10
Sr–O,8,2.63,2.56–2.73,484,Sr4MgFe2V2As2O6
Sr–O,9,2.64,2.57–2.73,521,Sr6Cu3Ce2Y4Fe3O24
Sr–O,10,2.73,2.65–2.81,115,Sr3Co3O8
Sr–O,11,2.74,2.67–2.82,35,Sr12Fe8O27
Sr–O,12,2.80,2.71–2.94,1122,SrCaYVO6

---

bond,neighbours,"average length, median (Å)","average length, middle 80% (Å)",crystals,example
W(VI)–S,4,2.19,2.19–2.21,7,Li2WS4